# Relaxed crystal structures (calculated, from a machine-learned potential, ±0.03 eV per atom)

### Mg6YTiO8
Space group P4/mmm (No. 123), 16 atoms in the conventional cell
Cell: a = 4.378 Å, c = 8.799 Å
Y ×1 at 0.0000 0.0000 0.0000
Mg ×1 at 0.5000 0.5000 0.0000
Mg ×1 at 0.5000 0.5000 0.5000
Mg ×4 at 0.5000 0.0000 0.7339
Ti ×1 at 0.0000 0.0000 0.5000
O ×2 at 0.0000 0.0000 0.7493
O ×2 at 0.5000 0.5000 0.7492
O ×2 at 0.5000 0.0000 0.0000
O ×2 at 0.5000 0.0000 0.5000
Volume 168.6 Å³ per formula unit, formation energy -45.05 eV per formula unit

### MgYbTiO3
Space group Cm (No. 8), 12 atoms in the conventional cell
Cell: a = 14.168 Å, b = 3.304 Å, c = 3.890 Å, β = 90.21 °
Yb ×2 at 0.6929 0.5000 0.9978
Mg ×2 at 0.9678 0.5000 0.0018
Ti ×2 at 0.8481 0.0000 0.5002
O ×2 at 0.9185 0.5000 0.5011
O ×2 at 0.7179 0.0000 0.4986
O ×2 at 0.8543 0.0000 0.0003
Volume 91.1 Å³ per formula unit, formation energy -15.52 eV per formula unit